# Relaxed crystal structures (computed, ±0.07 eV/atom)

Cu2Pb5H6CS3O21
Space group Pmn2_1 (No. 31), 76 atoms in the conventional cell
Cell: a = 19.956 Å, b = 7.081 Å, c = 6.549 Å
Cu ×4 at 0.2494 0.4905 0.1986
H ×4 at 0.3646 0.3354 0.2779
H ×4 at 0.1318 0.6292 0.1177
H ×4 at 0.2502 0.2435 0.4630
Pb ×2 at 0.0000 0.1019 0.0014
Pb ×4 at 0.1005 0.4129 0.4600
Pb ×4 at 0.1618 0.8869 0.4253
C ×2 at 0.0000 0.8420 0.4135
S ×4 at 0.1638 0.1239 0.9522
S ×2 at 0.0000 0.5640 0.9585
O ×4 at 0.3371 0.3688 0.1605
O ×4 at 0.1606 0.6041 0.2351
O ×4 at 0.2260 0.3623 0.4539
O ×4 at 0.0600 0.6848 0.9619
O ×2 at 0.0000 0.4382 0.7779
O ×2 at 0.0000 0.4351 0.1415
O ×4 at 0.2160 0.2704 0.9323
O ×4 at 0.1957 0.9451 0.0106
O ×4 at 0.1257 0.1050 0.7610
O ×4 at 0.1161 0.1791 0.1169
O ×4 at 0.0551 0.7541 0.4474
O ×2 at 0.0000 0.0137 0.3504
Volume 462.7 Å³ per formula unit, formation energy -1.375 eV/atom

---

Cd3Cu10Fe2Sn5Se20
Space group Fmm2 (No. 42), 160 atoms in the conventional cell
Cell: a = 8.158 Å, b = 40.829 Å, c = 11.313 Å
Cd ×8 at 0.5000 0.6011 0.0991
Cd ×4 at 0.5000 0.0000 0.0998
Fe ×8 at 0.5000 0.7998 0.1001
Cu ×8 at 0.7500 0.7500 0.3501
Cu ×16 at 0.7471 0.8480 0.8499
Cu ×16 at 0.2506 0.9494 0.8498
Sn ×8 at 0.0000 0.7981 0.0989
Sn ×8 at 0.5000 0.8982 0.1011
Sn ×4 at 0.5000 0.0000 0.6005
Se ×8 at 0.5000 0.7523 0.9658
Se ×8 at 0.0000 0.6523 0.9680
Se ×8 at 0.5000 0.5491 0.9629
Se ×8 at 0.5000 0.9476 0.9641
Se ×8 at 0.0000 0.8472 0.9611
Se ×16 at 0.7553 0.6012 0.2400
Se ×8 at 0.2566 0.5000 0.2397
Se ×16 at 0.7445 0.7991 0.2295
Volume 942.0 Å³ per formula unit, formation energy -0.462 eV/atom

---

LiVH12P4O18
Space group C2/c (No. 15), 144 atoms in the conventional cell
Cell: a = 8.623 Å, b = 11.862 Å, c = 13.525 Å, β = 98.71 °
Li ×4 at 0.0000 0.4709 0.7500
V ×4 at 0.0000 0.8530 0.7500
P ×8 at 0.5945 0.5811 0.9040
P ×8 at 0.7377 0.5465 0.5813
H ×8 at 0.2535 0.7279 0.7431
H ×8 at 0.8023 0.3217 0.8224
H ×8 at 0.8647 0.7368 0.8864
H ×8 at 0.9349 0.3885 0.9312
H ×8 at 0.9567 0.3128 0.6251
H ×8 at 0.9512 0.7132 0.5910
O ×8 at 0.5848 0.4731 0.8471
O ×8 at 0.7849 0.5087 0.6854
O ×8 at 0.6922 0.4374 0.5123
O ×8 at 0.2110 0.7774 0.7900
O ×8 at 0.8395 0.1835 0.6374
O ×8 at 0.8457 0.6170 0.5319
O ×8 at 0.9682 0.3747 0.8659
O ×8 at 0.9260 0.1135 0.9286
O ×8 at 0.9667 0.7647 0.8753
Volume 341.8 Å³ per formula unit, formation energy -1.789 eV/atom

---

Li2P3NO9
Space group Pbca (No. 61), 120 atoms in the conventional cell
Cell: a = 10.728 Å, b = 12.802 Å, c = 12.711 Å
Li ×8 at 0.5899 0.6824 0.6702
Li ×8 at 0.9024 0.8230 0.8072
P ×8 at 0.8234 0.4138 0.6920
P ×8 at 0.7588 0.5332 0.5032
P ×8 at 0.8101 0.5964 0.8236
N ×8 at 0.5055 0.7337 0.9186
O ×8 at 0.5789 0.8335 0.6784
O ×8 at 0.8085 0.8843 0.6988
O ×8 at 0.6582 0.9973 0.5956
O ×8 at 0.6326 0.9869 0.7868
O ×8 at 0.8250 0.8876 0.9372
O ×8 at 0.6444 0.5957 0.5364
O ×8 at 0.7772 0.5693 0.9462
O ×8 at 0.6937 0.6198 0.7682
O ×8 at 0.9121 0.6738 0.8282
Volume 218.2 Å³ per formula unit, formation energy -1.814 eV/atom

---

CoH20C4SO10
Space group R-3c (No. 167), 648 atoms in the conventional cell
Cell: a = 15.482 Å, c = 29.247 Å
Co ×18 at 0.3395 0.3333 0.0833
H ×36 at 0.4345 0.3505 0.1637
H ×36 at 0.4862 0.5263 0.0920
H ×36 at 0.0869 0.5295 0.4879
H ×36 at 0.2123 0.6260 0.4795
H ×36 at 0.1338 0.5668 0.4316
H ×36 at 0.2942 0.5052 0.0788
H ×36 at 0.4117 0.6173 0.0740
H ×36 at 0.3685 0.5581 0.1281
H ×36 at 0.2542 0.3350 0.1647
H ×36 at 0.1748 0.3152 0.1261
C ×36 at 0.1363 0.5926 0.4664
C ×36 at 0.3702 0.5459 0.0915
S ×18 at 0.0237 0.3333 0.0833
O ×36 at 0.4390 0.3325 0.1320
O ×36 at 0.4160 0.4874 0.0825
O ×36 at 0.0490 0.2732 0.1139
O ×36 at 0.0017 0.3997 0.1109
O ×36 at 0.2450 0.3382 0.1319
Volume 337.3 Å³ per formula unit, formation energy -0.809 eV/atom

---

KCaCO3F
Space group P-6m2 (No. 187), 7 atoms in the conventional cell
Cell: a = 5.059 Å, c = 4.437 Å
K ×1 at 0.0000 0.0000 0.0000
Ca ×1 at 0.3333 0.6667 0.5000
C ×1 at 0.6667 0.3333 0.5000
O ×3 at 0.8130 0.6260 0.5000
F ×1 at 0.3333 0.6667 0.0000
Volume 98.3 Å³ per formula unit, formation energy -2.690 eV/atom

---

Pb4Cr2H2ClO10F
Space group Pmmn (No. 59), 40 atoms in the conventional cell, origin choice 2
Cell: a = 7.546 Å, b = 11.613 Å, c = 6.857 Å
Cr ×4 at 0.2500 0.0018 0.3513
H ×4 at 0.5450 0.7500 0.8512
Pb ×4 at 0.5020 0.2500 0.5795
Pb ×4 at 0.2500 0.9007 0.8768
Cl ×2 at 0.2500 0.2500 0.9271
O ×8 at 0.4262 0.9868 0.2162
O ×4 at 0.2500 0.8908 0.5114
O ×4 at 0.4384 0.7500 0.7699
O ×4 at 0.2500 0.1263 0.4725
F ×2 at 0.7500 0.2500 0.8752
Volume 300.4 Å³ per formula unit, formation energy -1.528 eV/atom

---

U2Tc
Space group Cmmm (No. 65), 12 atoms in the conventional cell
Cell: a = 3.112 Å, b = 15.023 Å, c = 4.829 Å
U ×4 at 0.5000 0.6696 0.5000
U ×2 at 0.5000 0.0000 0.5000
U ×2 at 0.5000 0.5000 0.0000
Tc ×4 at 0.5000 0.8249 0.0000
Volume 56.4 Å³ per formula unit, formation energy 0.009 eV/atom


# Relaxed crystal structures (±0.05 eV per atom)

Pr3Ti
Space group Pm-3m (No. 221), 4 atoms in the conventional cell
Cell: a = 4.866 Å
Pr ×3 at 0.5000 0.0000 0.0000
Ti ×1 at 0.5000 0.5000 0.5000
Volume 115.3 Å³ per formula unit, formation energy 0.85 eV per formula unit

Na9Mg8Nb4P9S9O72
Space group P1 (No. 1), 111 atoms in the conventional cell
Cell: a = 8.664 Å, b = 8.665 Å, c = 21.716 Å, α = 89.94 °, β = 89.97 °, γ = 60.10 °
Na: neighbours 6 to 8 O at 2.28–3.00 Å
Mg: neighbours 6 O at 1.93–2.22 Å
Nb: neighbours 6 O at 1.86–2.07 Å
P: neighbours 4 O at 1.47–1.65 Å
S: neighbours 4 O at 1.44–1.53 Å
O: neighbours 0 to 1 S at 1.44–1.53 Å, 0 to 1 Mg at 1.93–2.22 Å, 0 to 3 Na at 2.28–3.00 Å, 0 to 1 P at 1.47–1.65 Å, 0 to 1 Nb at 1.86–2.07 Å
Volume 1413.3 Å³ per formula unit, formation energy -268.53 eV per formula unit

CaCr2O4
Space group Cmcm (No. 63), 28 atoms in the conventional cell
Cell: a = 2.975 Å, b = 9.680 Å, c = 9.904 Å
Ca ×4 at 0.0000 0.3875 0.7500
Cr ×8 at 0.5000 0.3655 0.0689
O ×8 at 0.5000 0.2649 0.8936
O ×4 at 0.5000 0.4399 0.2500
O ×4 at 0.0000 0.5000 0.5000
Volume 71.3 Å³ per formula unit, formation energy -18.52 eV per formula unit

Pr2Mn17C2
Space group C2/m (No. 12), 42 atoms in the conventional cell
Cell: a = 9.806 Å, b = 8.860 Å, c = 6.591 Å, β = 98.81 °
Pr ×4 at 0.1502 0.5000 0.3428
Mn ×4 at 0.0000 0.7293 0.0000
Mn ×8 at 0.3571 0.6391 0.7164
Mn ×2 at 0.5000 0.5000 0.5000
Mn ×4 at 0.2500 0.2500 0.0000
Mn ×8 at 0.1003 0.2386 0.6585
Mn ×4 at 0.8482 0.5000 0.1364
Mn ×4 at 0.4052 0.5000 0.0963
C ×4 at 0.7500 0.2500 0.5000
Volume 282.9 Å³ per formula unit, formation energy -1.15 eV per formula unit

Pb2AsS3I
Space group Pnma (No. 62), 28 atoms in the conventional cell
Cell: a = 11.596 Å, b = 6.648 Å, c = 9.577 Å
As ×4 at 0.5774 0.7500 0.0352
Pb ×4 at 0.8768 0.7500 0.7951
Pb ×4 at 0.8208 0.7500 0.2748
S ×8 at 0.7046 0.5016 0.0814
S ×4 at 0.5984 0.7500 0.8025
I ×4 at 0.5467 0.7500 0.4022
Volume 184.6 Å³ per formula unit, formation energy -3.06 eV per formula unit

IrN9O12
Space group P1 (No. 1), 22 atoms in the conventional cell
Cell: a = 6.676 Å, b = 7.026 Å, c = 7.411 Å, α = 87.05 °, β = 86.81 °, γ = 79.35 °
Ir ×1 at 0.9998 0.8489 0.7398
N ×1 at 0.7055 0.3681 0.4835
N ×1 at 0.1782 0.8537 0.0834
N ×1 at 0.3691 0.0967 0.0628
N ×1 at 0.4262 0.7466 0.5990
N ×1 at 0.8678 0.2842 0.2756
N ×1 at 0.7260 0.9861 0.8478
N ×1 at 0.4969 0.4999 0.0186
N ×1 at 0.0349 0.3990 0.8342
N ×1 at 0.7721 0.7572 0.3241
O ×1 at 0.2105 0.7968 0.2358
O ×1 at 0.3997 0.0868 0.2057
O ×1 at 0.5588 0.3145 0.4700
O ×1 at 0.9893 0.0250 0.5680
O ×1 at 0.0298 0.3357 0.2432
O ×1 at 0.4137 0.9187 0.6067
O ×1 at 0.2585 0.6770 0.6514
O ×1 at 0.0698 0.7545 0.9956
O ×1 at 0.9157 0.5316 0.7957
O ×1 at 0.7898 0.1778 0.1898
O ×1 at 0.6595 0.1585 0.8218
O ×1 at 0.6284 0.8826 0.9474
Volume 340.8 Å³ per formula unit, formation energy 12.07 eV per formula unit